Crystal structure (computed, machine-learned potential, ±0.03 eV/atom)

### Ca3Fe2Si3O12
Space group Ia-3d (No. 230), 160 atoms in the conventional cell
Cell: a = 12.015 Å
Ca ×24 at 0.1250 0.0000 0.2500; neighbours 8 O at 2.35–2.49 Å
Fe ×16 at 0.2500 0.7500 0.7500; neighbours 6 O at 2.01 Å
Si ×24 at 0.2500 0.6250 0.5000; neighbours 4 O at 1.64 Å
O ×96 at 0.3446 0.0394 0.5489; neighbours 1 Si at 1.64 Å, 1 Fe at 2.01 Å, 2 Ca at 2.35–2.49 Å
Volume 216.8 Å³ per formula unit, formation energy -3.011 eV/atom